## Crystal structures of Rb4MgCu2V4P4O24 (computed, machine-learned potential, ±7 meV/atom)

1) P1, 547.5 Å³ per formula unit, relative energy 0 meV/atom
   Rb: 10 to 13 O at 2.72–3.73 Å
   Mg: 5 O at 1.94–2.14 Å
   V: 4 to 5 O at 1.60–2.15 Å
   Cu: 4 O at 1.92–2.43 Å
   P: 4 O at 1.51–1.57 Å
   O: 0 to 1 P at 1.51–1.57 Å, 0 to 1 Mg at 1.94–2.14 Å, 0 to 1 Cu at 1.92–2.43 Å, 0 to 3 Rb at 2.72–3.73 Å, 0 to 2 V at 1.60–2.15 Å

2) P1, 560.0 Å³ per formula unit, relative energy 56 meV/atom
   Rb: 10 to 13 O at 2.67–3.71 Å
   Mg: 4 O at 1.85–2.07 Å
   V: 5 O at 1.61–2.28 Å
   Cu: 2 to 4 O at 1.87–2.02 Å
   P: 4 O at 1.51–1.59 Å
   O: 0 to 1 P at 1.51–1.59 Å, 0 to 1 V at 1.61–2.28 Å, 1 to 3 Rb at 2.67–3.71 Å, 0 to 1 Mg at 1.85–2.07 Å, 0 to 1 Cu at 1.87–2.02 Å

## Crystal structures of Rb4MgCu4Ti2S8

A) P-42m, 425.2 Å³ per formula unit, relative energy 0 meV/atom; a = 5.642 Å, c = 13.359 Å
   Rb: 8 S at 3.40–3.53 Å
   Mg: 4 S at 2.42 Å
   Ti: 4 S at 2.27–2.46 Å
   Cu: 4 S at 2.37–2.44 Å
   S: 1 Ti at 2.27–2.46 Å, 2 Cu at 2.37–2.44 Å, 4 Rb at 3.40–3.53 Å, 0 to 1 Mg at 2.42 Å
B) P1, 479.4 Å³ per formula unit, relative energy 146 meV/atom; a = 5.962 Å, b = 6.370 Å, c = 12.744 Å, α = 91.7 °, β = 97.5 °, γ = 91.4 °
   Rb: 6 to 7 S at 3.11–4.21 Å
   Mg: 4 S at 2.42–2.60 Å
   Ti: 4 S at 2.28–2.39 Å
   Cu: 3 S at 2.21–2.44 Å
   S: 1 to 2 Cu at 2.21–2.44 Å, 1 Ti at 2.28–2.39 Å, 0 to 1 Mg at 2.42–2.60 Å, 2 to 5 Rb at 3.11–4.21 Å
C) Cmmm, 430.1 Å³ per formula unit, relative energy 149 meV/atom; a = 7.883 Å, b = 8.567 Å, c = 12.738 Å
   Rb: 8 S at 3.19–3.72 Å
   Mg: 4 S at 2.50 Å
   Ti: 4 S at 2.31–2.37 Å
   Cu: 4 S at 2.35–2.54 Å
   S: 1 Ti at 2.31–2.37 Å, 2 Cu at 2.35–2.54 Å, 4 Rb at 3.19–3.72 Å, 0 to 1 Mg at 2.50 Å

## Crystal structures of Rb4MgFe4O8 (±3 kcal/mol)

A) P1, 274.0 Å³ per formula unit, relative energy 27.3 kcal/mol
   Rb: 7 to 8 O at 2.75–3.67 Å
   Mg: 4 O at 1.93–2.06 Å
   Fe: 4 O at 1.82–2.17 Å
   O: 2 Fe at 1.82–2.17 Å, 0 to 1 Mg at 1.93–2.06 Å, 3 to 5 Rb at 2.75–3.67 Å
B) P1, 294.8 Å³ per formula unit, relative energy 0.0 kcal/mol
   Rb: 6 to 8 O at 2.77–3.74 Å
   Mg: 4 O at 1.90–2.02 Å
   Fe: 3 to 4 O at 1.84–2.18 Å
   O: 1 to 2 Fe at 1.84–2.18 Å, 2 to 5 Rb at 2.77–3.74 Å, 0 to 1 Mg at 1.90–2.02 Å
C) P1, 276.6 Å³ per formula unit, relative energy 19.7 kcal/mol
   Rb: 7 to 8 O at 2.74–3.76 Å
   Mg: 4 O at 1.90–2.10 Å
   Fe: 4 O at 1.84–2.21 Å
   O: 2 Fe at 1.84–2.21 Å, 3 to 5 Rb at 2.74–3.76 Å, 0 to 1 Mg at 1.90–2.10 Å